## MgSi2 polymorphs (computed, from a machine-learned potential, ±1.9 kJ/mol)

A) P1, 54.8 Å³ per formula unit, energy above the lowest 36.0 kJ/mol; a = 5.552 Å, b = 5.652 Å, c = 7.576 Å, α = 80.6 °, β = 69.2 °, γ = 85.2 °
   Mg: 5 to 7 Si at 2.71–3.07 Å, 3 to 4 Mg at 3.02–3.45 Å
   Si: 3 to 4 Si at 2.33–2.61 Å, 2 to 4 Mg at 2.71–3.07 Å
B) P2_1/c, 55.1 Å³ per formula unit, energy above the lowest 27.5 kJ/mol; a = 6.045 Å, b = 10.418 Å, c = 7.005 Å, β = 92.1 °
   Mg: 7 to 8 Si at 2.69–3.06 Å, 2 to 3 Mg at 3.02–3.19 Å
   Si: 3 Si at 2.38–2.45 Å, 3 to 4 Mg at 2.69–3.06 Å
C) P-1, 55.4 Å³ per formula unit, energy above the lowest 29.7 kJ/mol; a = 5.860 Å, b = 8.218 Å, c = 9.792 Å, α = 105.3 °, β = 100.8 °, γ = 94.4 °
   Mg: 5 to 6 Si at 2.65–3.06 Å, 3 to 5 Mg at 3.05–3.41 Å
   Si: 2 to 4 Si at 2.34–2.49 Å, 1 to 5 Mg at 2.65–3.06 Å
D) P1, 57.1 Å³ per formula unit, energy above the lowest 25.7 kJ/mol; a = 3.672 Å, b = 5.337 Å, c = 11.740 Å, α = 86.8 °, β = 86.1 °, γ = 85.0 °
   Mg: 5 to 9 Si at 2.69–3.09 Å, 0 to 4 Mg at 3.27–3.44 Å
   Si: 2 to 4 Si at 2.33–2.42 Å, 2 to 5 Mg at 2.69–3.09 Å
E) C2/m, 52.4 Å³ per formula unit, energy above the lowest 36.3 kJ/mol; a = 9.881 Å, b = 4.040 Å, c = 10.540 Å, β = 94.4 °
   Mg: 8 to 10 Si at 2.68–3.07 Å, 3 to 4 Mg at 3.22–3.41 Å
   Si: 3 to 4 Si at 2.39–2.65 Å, 4 to 5 Mg at 2.68–3.07 Å
F) R-3m, 57.0 Å³ per formula unit, energy above the lowest 0.0 kJ/mol; a = 3.711 Å, c = 14.348 Å
   Mg: 8 Si at 2.85–2.90 Å
   Si: 3 Si at 2.37 Å, 4 Mg at 2.85–2.90 Å
G) P2/m, 58.7 Å³ per formula unit, energy above the lowest 29.3 kJ/mol; a = 6.692 Å, b = 3.708 Å, c = 9.723 Å, β = 103.2 °
   Mg: 6 to 8 Si at 2.69–3.14 Å, 2 to 3 Mg at 3.05–3.31 Å
   Si: 3 Si at 2.34–2.40 Å, 2 to 5 Mg at 2.69–3.14 Å
H) Cm, 55.1 Å³ per formula unit, energy above the lowest 18.4 kJ/mol; a = 10.343 Å, b = 3.691 Å, c = 11.979 Å, β = 105.4 °
   Mg: 6 to 8 Si at 2.70–3.12 Å, 2 to 4 Mg at 3.18–3.44 Å
   Si: 3 to 4 Si at 2.36–2.42 Å, 1 to 5 Mg at 2.70–3.12 Å

* * *

## Crystal structures (±5 kJ/mol per atom)

Mg3Si4
Space group Cm (No. 8), 28 atoms in the conventional cell
Cell: a = 13.713 Å, b = 4.491 Å, c = 8.473 Å, β = 106.46 °
Mg ×2 at 0.3464 0.0000 0.1273; neighbours 5 Si at 2.86–3.14 Å, 5 Mg at 2.96–3.21 Å
Mg ×2 at 0.2046 0.5000 0.1557; neighbours 4 Si at 2.68–2.81 Å, 6 Mg at 3.02–3.41 Å
Mg ×2 at 0.0498 0.5000 0.3711; neighbours 8 Si at 2.79–3.10 Å, 5 Mg at 2.92–3.17 Å
Mg ×2 at 0.4784 0.5000 0.7509; neighbours 11 Si at 2.67–3.12 Å, 2 Mg at 2.93–2.98 Å
Mg ×2 at 0.2653 0.5000 0.5530; neighbours 11 Si at 2.80–3.10 Å, 3 Mg at 2.92–3.23 Å
Mg ×2 at 0.0116 0.0000 0.1144; neighbours 5 Si at 2.72–3.07 Å, 7 Mg at 2.98–3.41 Å
Si ×2 at 0.1156 0.0000 0.5814; neighbours 4 Si at 2.55 Å, 5 Mg at 2.67–3.10 Å
Si ×2 at 0.1167 0.5000 0.7289; neighbours 4 Si at 2.41–2.57 Å, 4 Mg at 2.85–2.98 Å
Si ×2 at 0.4333 0.5000 0.3935; neighbours 3 Si at 2.55–2.64 Å, 5 Mg at 2.79–2.98 Å
Si ×2 at 0.3785 0.0000 0.5097; neighbours 4 Si at 2.43–2.64 Å, 6 Mg at 2.81–3.14 Å
Si ×2 at 0.2008 0.0000 0.3486; neighbours 2 Si at 2.43–2.56 Å, 8 Mg at 2.78–3.10 Å
Si ×2 at 0.3421 0.0000 0.7880; neighbours 4 Si at 2.41–2.58 Å, 5 Mg at 2.86–2.99 Å
Si ×2 at 0.2917 0.5000 0.8933; neighbours 3 Si at 2.41–2.58 Å, 6 Mg at 2.80–3.12 Å
Si ×2 at 0.0201 0.5000 0.9376; neighbours 2 Si at 2.41–2.49 Å, 5 Mg at 2.68–2.72 Å
Volume 125.1 Å³ per formula unit, formation energy 82 kJ/mol

---

Mg6Si5
Space group Cm (No. 8), 44 atoms in the conventional cell
Cell: a = 30.992 Å, b = 3.696 Å, c = 7.689 Å, β = 100.99 °
Mg ×2 at 0.2603 0.5000 0.3179; neighbours 1 Si at 2.68 Å, 9 Mg at 3.07–3.46 Å
Mg ×2 at 0.4900 0.0000 0.8997; neighbours 4 Si at 2.81–3.11 Å, 8 Mg at 3.20–3.32 Å
Mg ×2 at 0.4155 0.5000 0.6485; neighbours 6 Si at 2.72–3.10 Å, 5 Mg at 3.25–3.43 Å
Mg ×2 at 0.5647 0.5000 0.1602; neighbours 4 Si at 2.68–2.90 Å, 5 Mg at 3.32–3.44 Å
Mg ×2 at 0.6560 0.0000 0.2318; neighbours 4 Si at 2.79–2.90 Å, 5 Mg at 3.17–3.34 Å
Mg ×2 at 0.3275 0.0000 0.5844; neighbours 4 Si at 2.80–2.88 Å, 5 Mg at 3.14–3.25 Å
Mg ×2 at 0.4549 0.5000 0.1829; neighbours 8 Si at 2.70–2.97 Å, 3 Mg at 3.20–3.44 Å
Mg ×2 at 0.5237 0.5000 0.6080; neighbours 8 Si at 2.70–2.95 Å, 3 Mg at 3.23–3.43 Å
Mg ×2 at 0.7272 0.5000 0.6014; neighbours 1 Si at 2.87 Å, 6 Mg at 3.08–3.34 Å
Mg ×2 at 0.3094 0.0000 0.0284; neighbours 6 Si at 2.78–3.04 Å, 3 Mg at 2.96–3.46 Å
Mg ×2 at 0.6627 0.0000 0.7470; neighbours 6 Si at 2.74–2.88 Å, 4 Mg at 3.01–3.08 Å
Mg ×2 at 0.7136 0.5000 0.0215; neighbours 1 Si at 2.74 Å, 8 Mg at 2.96–3.34 Å
Si ×2 at 0.5167 0.0000 0.3048; neighbours 2 Si at 2.38–2.43 Å, 7 Mg at 2.70–3.07 Å
Si ×2 at 0.4614 0.0000 0.4899; neighbours 2 Si at 2.39–2.43 Å, 7 Mg at 2.70–3.11 Å
Si ×2 at 0.3469 0.5000 0.3224; neighbours 2 Si at 2.37 Å, 6 Mg at 2.68–2.98 Å
Si ×2 at 0.6340 0.5000 0.4719; neighbours 2 Si at 2.40 Å, 6 Mg at 2.79–2.90 Å
Si ×2 at 0.5764 0.0000 0.8352; neighbours 3 Si at 2.41–2.65 Å, 4 Mg at 2.81–2.88 Å
Si ×2 at 0.4025 0.0000 0.9580; neighbours 3 Si at 2.41–2.62 Å, 6 Mg at 2.82–3.10 Å
Si ×2 at 0.3541 0.5000 0.8581; neighbours 2 Si at 2.41 Å, 5 Mg at 2.72–2.80 Å
Si ×2 at 0.6237 0.5000 0.9463; neighbours 2 Si at 2.41 Å, 6 Mg at 2.68–2.90 Å
Si ×2 at 0.5862 0.0000 0.5004; neighbours 4 Si at 2.38–2.65 Å, 3 Mg at 2.74–2.91 Å
Si ×2 at 0.3923 0.0000 0.2886; neighbours 4 Si at 2.37–2.62 Å, 3 Mg at 2.90–2.94 Å
Volume 216.1 Å³ per formula unit, formation energy 103 kJ/mol

* * *

### MgSi6O12
Space group P1 (No. 1), 19 atoms in the conventional cell
Cell: a = 4.943 Å, b = 7.236 Å, c = 7.777 Å, α = 72.90 °, β = 75.73 °, γ = 70.42 °
Mg ×1 at 0.4452 0.2304 0.5575
Si ×1 at 0.0659 0.2999 0.3342
Si ×1 at 0.6589 0.1841 0.1593
Si ×1 at 0.0175 0.6865 0.6403
Si ×1 at 0.3628 0.8280 0.8405
Si ×1 at 0.0396 0.7478 0.2288
Si ×1 at 0.9197 0.2674 0.7827
O ×1 at 0.1006 0.7661 0.4209
O ×1 at 0.3170 0.7499 0.0605
O ×1 at 0.6818 0.2527 0.6958
O ×1 at 0.8131 0.3123 0.9816
O ×1 at 0.9341 0.5513 0.2655
O ×1 at 0.7840 0.9465 0.1642
O ×1 at 0.2301 0.7151 0.7481
O ×1 at 0.6931 0.7988 0.7301
O ×1 at 0.7574 0.2315 0.3270
O ×1 at 0.3160 0.2442 0.1544
O ×1 at 0.2150 0.0707 0.7841
O ×1 at 0.0731 0.4470 0.6689
Volume 247.1 Å³ per formula unit, formation energy -5378 kJ/mol

---

### MnS2
Space group Pa-3 (No. 205), 12 atoms in the conventional cell
Cell: a = 5.526 Å
Mn ×4 at 0.0000 0.0000 0.5000
S ×8 at 0.6153 0.3847 0.8847
Volume 42.2 Å³ per formula unit, formation energy -165 kJ/mol

---

### Tm2WO6
Space group Pbca (No. 61), 72 atoms in the conventional cell
Cell: a = 5.483 Å, b = 15.701 Å, c = 10.425 Å
Tm ×8 at 0.9010 0.4383 0.6420
Tm ×8 at 0.9534 0.2691 0.8541
W ×8 at 0.3894 0.3796 0.3811
O ×8 at 0.9216 0.4778 0.2136
O ×8 at 0.1134 0.4261 0.4562
O ×8 at 0.0925 0.3940 0.9864
O ×8 at 0.6802 0.3546 0.7719
O ×8 at 0.6636 0.3276 0.2703
O ×8 at 0.8198 0.2663 0.0580
Volume 112.2 Å³ per formula unit, formation energy -2867 kJ/mol

---

### Ho2ReB6
Space group Pbam (No. 55), 36 atoms in the conventional cell
Cell: a = 9.125 Å, b = 11.464 Å, c = 3.637 Å
Ho ×4 at 0.8230 0.4137 0.0000
Ho ×4 at 0.4428 0.3707 0.0000
Re ×4 at 0.1383 0.3208 0.0000
B ×4 at 0.0532 0.4334 0.5000
B ×4 at 0.2492 0.4191 0.5000
B ×4 at 0.2920 0.2651 0.5000
B ×4 at 0.1305 0.1854 0.5000
B ×4 at 0.4816 0.2118 0.5000
B ×4 at 0.1006 0.0281 0.5000
Volume 95.1 Å³ per formula unit, formation energy -608 kJ/mol